Crystal structure (calculated, machine-learned potential, ±0.05 eV/atom)

### Pd3Si
Space group Pnma (No. 62), 16 atoms in the conventional cell
Cell: a = 5.694 Å, b = 7.526 Å, c = 5.270 Å
Si ×4; neighbours 9 Pd at 2.34–3.05 Å
Pd ×8; neighbours 3 Si at 2.34–2.56 Å, 10 Pd at 2.77–3.00 Å
Pd ×4; neighbours 3 Si at 2.34–3.05 Å, 10 Pd at 2.77–3.27 Å
Volume 56.5 Å³ per formula unit, formation energy -0.617 eV/atom

---

ZPd2Si2 (I4/mmm), Z = Dy, Ho, Er, Tm, Yb and Lu

| compound | a (Å) | c (Å) | Z–Si distance (Å) | formation energy from the elements (eV/atom) |
| --- | --- | --- | --- | --- |
| DyPd2Si2 | 4.099 | 9.902 | 3.12 | -0.977 |
| HoPd2Si2 | 4.087 | 9.909 | 3.11 | -0.971 |
| ErPd2Si2 | 4.076 | 9.913 | 3.10 | -0.964 |
| TmPd2Si2 | 4.073 | 9.900 | 3.10 | -0.947 |
| YbPd2Si2 | 4.110 | 9.862 | 3.13 | -0.832 |
| LuPd2Si2 | 4.052 | 9.904 | 3.08 | -0.918 |

---

Pd3Sn polymorphs (±0.6 kcal/mol)

a) R-3m, 65.5 Å³ per formula unit, relative energy 39.5 kcal/mol
   Sn: 6 Pd at 2.68 Å, 6 Sn at 3.01 Å
   Pd: 3 Sn at 2.68 Å, 9 Pd at 2.75–3.01 Å
   Pd: 12 Pd at 2.75–3.01 Å
b) Pm-3m, 62.1 Å³ per formula unit, relative energy 0.0 kcal/mol
   Sn: 12 Pd at 2.80 Å
   Pd: 4 Sn at 2.80 Å, 8 Pd at 2.80 Å

---

Pd2CuSn polymorphs (±3 kJ/mol)

A) Pmmm, 60.0 Å³ per formula unit, relative energy 23.6 kJ/mol; a = 3.884 Å, b = 11.991 Å, c = 15.463 Å
   Cu: 6 to 8 Pd at 2.66–2.81 Å, 4 Sn at 2.73–2.83 Å, 0 to 2 Cu at 2.74 Å
   Sn: 4 to 9 Pd at 2.65–2.86 Å, 3 to 8 Cu at 2.73–2.83 Å
   Pd: 3 to 4 Cu at 2.66–2.81 Å, 4 Sn at 2.65–2.86 Å, 4 to 5 Pd at 2.75–2.85 Å

B) Pmma, 60.0 Å³ per formula unit, relative energy 28.8 kJ/mol; a = 7.864 Å, b = 3.885 Å, c = 7.860 Å
   Cu: 6 Pd at 2.68–2.79 Å, 2 Cu at 2.76 Å, 4 Sn at 2.76–2.80 Å
   Sn: 6 to 10 Pd at 2.71–2.84 Å, 2 to 6 Cu at 2.76–2.80 Å
   Pd: 2 to 4 Cu at 2.68–2.79 Å, 4 Sn at 2.71–2.84 Å, 4 to 6 Pd at 2.79–2.88 Å

C) Fm-3m, 59.9 Å³ per formula unit, relative energy 0.0 kJ/mol; a = 6.212 Å
   Cu: 8 Pd at 2.69 Å, 6 Sn at 3.11 Å
   Sn: 8 Pd at 2.69 Å, 6 Cu at 3.11 Å
   Pd: 4 Sn at 2.69 Å, 4 Cu at 2.69 Å, 6 Pd at 3.11 Å